# Relaxed crystal structures (computed, machine-learned potential, ±5 kJ/mol per atom)

Hf2N2O
Space group P2_1/c (No. 14), 20 atoms in the conventional cell
Cell: a = 5.782 Å, b = 6.729 Å, c = 5.932 Å, β = 90.75 °
Hf ×4 at 0.7473 0.1200 0.5795
Hf ×4 at 0.2343 0.1310 0.9030
N ×4 at 0.9933 0.1267 0.2584
N ×4 at 0.3686 0.1331 0.5855
O ×4 at 0.6507 0.1163 0.9178
Volume 57.7 Å³ per formula unit, formation energy -1123 kJ/mol

---

CuHClO
Space group P2_1/c (No. 14), 16 atoms in the conventional cell
Cell: a = 6.074 Å, b = 6.634 Å, c = 5.523 Å, β = 115.07 °
Cu ×4 at 0.9688 0.6177 0.7529
H ×4 at 0.2960 0.6623 0.2288
Cl ×4 at 0.6873 0.5909 0.3209
O ×4 at 0.1200 0.6473 0.1517
Volume 50.4 Å³ per formula unit, formation energy -365 kJ/mol

---

Ba5Cu4ClF17
Space group P-62m (No. 189), 81 atoms in the conventional cell
Cell: a = 10.679 Å, c = 12.719 Å
Ba ×6 at 0.0000 0.2686 0.3078
Ba ×4 at 0.6667 0.3333 0.8377
Ba ×3 at 0.0000 0.7573 0.0000
Ba ×2 at 0.6667 0.3333 0.5000
Cu ×3 at 0.0000 0.7581 0.5000
Cu ×3 at 0.4236 0.0000 0.0000
Cu ×6 at 0.5965 0.0000 0.7358
Cl ×2 at 0.0000 0.0000 0.1665
Cl ×1 at 0.0000 0.0000 0.5000
F ×12 at 0.7594 0.1456 0.1879
F ×6 at 0.3682 0.1633 0.5000
F ×12 at 0.5706 0.1444 0.6650
F ×3 at 0.2458 0.0000 0.0000
F ×6 at 0.6319 0.1612 0.0000
F ×6 at 0.2292 0.2292 0.3545
F ×6 at 0.4313 0.0000 0.8514
Volume 418.7 Å³ per formula unit, formation energy -8162 kJ/mol

---

TiS2
Space group R3m (No. 160), 36 atoms in the conventional cell
Cell: a = 7.014 Å, c = 17.432 Å
Ti ×3 at 0.6667 0.3333 0.9507
Ti ×9 at 0.6382 0.8191 0.8271
S ×3 at 0.3333 0.6667 0.9140
S ×9 at 0.0053 0.5027 0.7575
S ×3 at 0.0000 0.0000 0.7561
S ×9 at 0.3106 0.1553 0.9166
Volume 61.9 Å³ per formula unit, formation energy -357 kJ/mol